Crystal structures (calculated, machine-learned potential, ±0.03 eV per atom)

GeSe2O6
Space group Pa-3 (No. 205), 36 atoms in the conventional cell
Cell: a = 7.724 Å
Ge ×4 at 0.5000 0.5000 0.5000
Se ×8 at 0.8316 0.6684 0.3316
O ×24 at 0.7397 0.5274 0.4738
Volume 115.2 Å³ per formula unit, formation energy -11.21 eV per formula unit

Sm2Ge2O7
Space group P-1 (No. 2), 44 atoms in the conventional cell
Cell: a = 6.843 Å, b = 6.857 Å, c = 12.465 Å, α = 95.57 °, β = 90.29 °, γ = 91.45 °
Sm ×2 at 0.6810 0.1658 0.8892
Sm ×2 at 0.9555 0.6650 0.8842
Sm ×2 at 0.3859 0.1941 0.6313
Sm ×2 at 0.8845 0.8960 0.6392
Ge ×2 at 0.1627 0.1423 0.8843
Ge ×2 at 0.4913 0.6592 0.8271
Ge ×2 at 0.8666 0.3670 0.6192
Ge ×2 at 0.3800 0.7123 0.5971
O ×2 at 0.7590 0.9061 0.9888
O ×2 at 0.9985 0.3336 0.9202
O ×2 at 0.2964 0.7129 0.9113
O ×2 at 0.6560 0.5025 0.8763
O ×2 at 0.3640 0.2060 0.8118
O ×2 at 0.9959 0.9776 0.8155
O ×2 at 0.6228 0.8567 0.7815
O ×2 at 0.4040 0.5450 0.6945
O ×2 at 0.7220 0.2037 0.6880
O ×2 at 0.9424 0.5822 0.6919
O ×2 at 0.2214 0.8977 0.6299
O ×2 at 0.0504 0.2141 0.5658
O ×2 at 0.5819 0.8440 0.5545
O ×2 at 0.7038 0.4377 0.5181
Volume 145.5 Å³ per formula unit, formation energy -32.03 eV per formula unit

* * *

### Sm3GeO8
Space group P2_1/m (No. 11), 24 atoms in the conventional cell
Cell: a = 5.265 Å, b = 10.196 Å, c = 6.292 Å, β = 108.62 °
Sm ×2; neighbours 8 O at 2.34–2.48 Å
Sm ×4; neighbours 8 O at 2.32–2.63 Å
Ge ×2; neighbours 5 O at 1.78–1.86 Å
O ×2; neighbours 1 Ge at 1.78 Å, 3 Sm at 2.35–2.63 Å
O ×4; neighbours 3 Sm at 2.32–2.44 Å
O ×4; neighbours 1 Ge at 1.86 Å, 3 Sm at 2.34–2.40 Å
O ×4; neighbours 1 Ge at 1.82 Å, 3 Sm at 2.34–2.48 Å
O ×2; neighbours 3 Sm at 2.45–2.48 Å
Volume 160.1 Å³ per formula unit, formation energy -31.85 eV per formula unit

---

### Sm2Ge2O7
Space group P4_12_12 (No. 92), 44 atoms in the conventional cell
Cell: a = 6.907 Å, c = 12.565 Å
Sm ×8; neighbours 7 O at 2.26–2.61 Å
Ge ×8; neighbours 4 O at 1.73–1.77 Å
O ×8; neighbours 1 Ge at 1.73 Å, 2 Sm at 2.26–2.43 Å
O ×8; neighbours 1 Ge at 1.77 Å, 3 Sm at 2.33–2.61 Å
O ×8; neighbours 1 Ge at 1.73 Å, 2 Sm at 2.30–2.34 Å
O ×4; neighbours 2 Ge at 1.77 Å
Volume 149.8 Å³ per formula unit, formation energy -32.01 eV per formula unit
Same arrangement of atoms: Eu2Ge2O7, Lu2Si2O7, Ho2Ge2O7, Tb2Ge2O7

---

### Sm2Ge2O7
Space group Fd-3m (No. 227), 88 atoms in the conventional cell
Cell: a = 10.001 Å
Sm ×16; neighbours 8 O at 2.17–2.49 Å
Ge ×16; neighbours 6 O at 1.92 Å
O ×48; neighbours 2 Ge at 1.92 Å, 2 Sm at 2.49 Å
O ×8; neighbours 4 Sm at 2.17 Å
Volume 125.1 Å³ per formula unit, formation energy -31.84 eV per formula unit
Same arrangement of atoms: Tl2Pb2O7, Mn2Sb2O7, Tl2Ru2O7, Cd2Tc2O7

---

### Sm3VGeO9
Space group P2_1/c (No. 14), 56 atoms in the conventional cell
Cell: a = 6.947 Å, b = 12.279 Å, c = 9.661 Å, β = 115.39 °
Sm ×4; neighbours 8 O at 2.37–2.58 Å
Sm ×4; neighbours 8 O at 2.32–2.70 Å
Sm ×4; neighbours 7 O at 2.29–2.51 Å
V ×4; neighbours 4 O at 1.69–1.73 Å
Ge ×4; neighbours 4 O at 1.73–1.79 Å
O ×4; neighbours 1 V at 1.71 Å, 2 Sm at 2.38–2.50 Å
O ×4; neighbours 1 Ge at 1.79 Å, 3 Sm at 2.30–2.58 Å
O ×4; neighbours 1 V at 1.71 Å, 2 Sm at 2.32–2.42 Å
O ×4; neighbours 1 Ge at 1.73 Å, 2 Sm at 2.41–2.51 Å
O ×4; neighbours 1 V at 1.73 Å, 3 Sm at 2.37–2.70 Å
O ×4; neighbours 4 Sm at 2.29–2.37 Å
O ×4; neighbours 1 Ge at 1.78 Å, 3 Sm at 2.39–2.46 Å
O ×4; neighbours 1 V at 1.69 Å, 2 Sm at 2.37 Å
O ×4; neighbours 1 Ge at 1.75 Å, 2 Sm at 2.42–2.46 Å
Volume 186.1 Å³ per formula unit, formation energy -44.72 eV per formula unit

---

### Sn2Ge2O7
Space group P-1 (No. 2), 44 atoms in the conventional cell
Cell: a = 6.785 Å, b = 6.803 Å, c = 13.049 Å, α = 80.69 °, β = 83.72 °, γ = 82.05 °
Sn ×2; neighbours 5 O at 2.24–2.50 Å
Sn ×2; neighbours 6 O at 1.96–2.14 Å
Sn ×2; neighbours 6 O at 1.97–2.19 Å
Sn ×2; neighbours 6 O at 2.24–2.76 Å
Ge ×2; neighbours 4 O at 1.71–1.77 Å
Ge ×2; neighbours 4 O at 1.72–1.87 Å
Ge ×2; neighbours 4 O at 1.73–1.77 Å
Ge ×2; neighbours 4 O at 1.72–1.80 Å
O ×2; neighbours 1 Ge at 1.71 Å, 1 Sn at 1.96 Å
O ×2; neighbours 1 Ge at 1.75 Å, 2 Sn at 2.07–2.34 Å
O ×2; neighbours 1 Ge at 1.72 Å, 1 Sn at 2.01 Å
O ×2; neighbours 1 Ge at 1.75 Å, 2 Sn at 2.14–2.37 Å
O ×2; neighbours 1 Ge at 1.77 Å, 2 Sn at 2.01–2.24 Å
O ×2; neighbours 1 Ge at 1.76 Å, 2 Sn at 2.11–2.27 Å
O ×2; neighbours 1 Ge at 1.73 Å, 2 Sn at 2.32–2.42 Å
O ×2; neighbours 2 Ge at 1.80–1.87 Å, 1 Sn at 2.19 Å
O ×2; neighbours 1 Ge at 1.77 Å, 2 Sn at 2.09–2.50 Å
O ×2; neighbours 1 Ge at 1.75 Å, 2 Sn at 2.06–2.24 Å
O ×2; neighbours 1 Ge at 1.72 Å, 2 Sn at 2.02–2.64 Å
O ×2; neighbours 1 Ge at 1.73 Å, 2 Sn at 2.03–2.48 Å
O ×2; neighbours 1 Ge at 1.72 Å, 2 Sn at 1.97–2.76 Å
O ×2; neighbours 2 Ge at 1.74 Å
Volume 146.6 Å³ per formula unit, formation energy -20.03 eV per formula unit

---

### SnGeO3
Space group R-3 (No. 148), 30 atoms in the conventional cell
Cell: a = 5.194 Å, c = 19.615 Å
Sn ×6; neighbours 6 O at 2.05 Å
Ge ×6; neighbours 3 O at 1.97 Å
O ×18; neighbours 1 Ge at 1.97 Å, 2 Sn at 2.05 Å
Volume 76.4 Å³ per formula unit, formation energy -8.07 eV per formula unit
Same arrangement of atoms: PbSnO3

---

### SnGe2O6
Space group C2/c (No. 15), 36 atoms in the conventional cell
Cell: a = 9.913 Å, b = 9.004 Å, c = 5.565 Å, β = 109.57 °
Sn ×4; neighbours 6 O at 1.97–2.12 Å
Ge ×8; neighbours 4 O at 1.72–1.78 Å
O ×8; neighbours 2 Ge at 1.72 Å
O ×8; neighbours 1 Ge at 1.72 Å, 1 Sn at 1.97 Å
O ×8; neighbours 1 Ge at 1.78 Å, 2 Sn at 2.08–2.12 Å
Volume 117.0 Å³ per formula unit, formation energy -17.25 eV per formula unit

---

### SnGeO3
Space group P2/c (No. 13), 60 atoms in the conventional cell
Cell: a = 11.652 Å, b = 7.104 Å, c = 13.238 Å, β = 120.08 °
Sn ×4; neighbours 4 O at 2.12–2.48 Å
Sn ×4; neighbours 4 O at 2.14–2.85 Å
Sn ×4; neighbours 4 O at 2.05–2.40 Å
Ge ×4; neighbours 4 O at 1.74–1.76 Å
Ge ×4; neighbours 4 O at 1.70–1.76 Å
Ge ×4; neighbours 4 O at 1.73–1.76 Å
O ×4; neighbours 1 Ge at 1.74 Å, 2 Sn at 2.14–2.48 Å
O ×2; neighbours 2 Ge at 1.72 Å
O ×4; neighbours 1 Ge at 1.76 Å, 2 Sn at 2.21–2.23 Å
O ×4; neighbours 1 Ge at 1.74 Å, 2 Sn at 2.16–2.34 Å
O ×4; neighbours 2 Ge at 1.75–1.76 Å, 1 Sn at 2.85 Å
O ×4; neighbours 1 Ge at 1.70 Å, 1 Sn at 2.05 Å
O ×4; neighbours 1 Ge at 1.74 Å, 2 Sn at 2.12–2.40 Å
O ×4; neighbours 1 Ge at 1.73 Å, 2 Sn at 2.18–2.40 Å
O ×4; neighbours 2 Ge at 1.76 Å
O ×2; neighbours 2 Ge at 1.76 Å
Volume 79.0 Å³ per formula unit, formation energy -8.69 eV per formula unit